Crystal structures (calculated, from a machine-learned potential, ±0.05 eV/atom)

Rb4Ge23
Space group Pm-3n (No. 223), 54 atoms in the conventional cell
Cell: a = 10.866 Å
Rb ×2 at 0.0000 0.0000 0.0000; neighbours 20 Ge at 3.48–3.58 Å
Rb ×6 at 0.2500 0.0000 0.5000; neighbours 24 Ge at 3.67–4.18 Å, 2 Rb at 5.43 Å
Ge ×24 at 0.0000 0.1198 0.3068; neighbours 4 Ge at 2.51–2.60 Å, 4 Rb at 3.58–4.18 Å
Ge ×6 at 0.2500 0.5000 0.0000; neighbours 4 Ge at 2.53 Å, 4 Rb at 3.84 Å
Ge ×16 at 0.1847 0.1847 0.1847; neighbours 4 Ge at 2.46–2.51 Å, 4 Rb at 3.48–4.03 Å
Volume 641.5 Å³ per formula unit, formation energy -0.066 eV/atom
Same arrangement of atoms: Ba4Si23

Rb3Ge
Space group I4/mmm (No. 139), 8 atoms in the conventional cell
Cell: a = 6.250 Å, c = 8.788 Å
Rb ×4 at 0.5000 0.0000 0.7500; neighbours 4 Ge at 3.82 Å, 10 Rb at 3.82–4.42 Å
Rb ×2 at 0.0000 0.0000 0.5000; neighbours 8 Rb at 3.82 Å
Ge ×2 at 0.5000 0.5000 0.5000; neighbours 8 Rb at 3.82 Å
Volume 171.6 Å³ per formula unit, formation energy 0.186 eV/atom

RbGe3
Space group P-3m1 (No. 164), 8 atoms in the conventional cell
Cell: a = 7.170 Å, c = 5.355 Å
Rb ×2 at 0.3333 0.6667 0.6847; neighbours 12 Ge at 3.68–3.85 Å, 8 Rb at 4.59–5.36 Å
Ge ×6 at 0.1202 0.2404 0.2074; neighbours 4 Ge at 2.59–2.68 Å, 4 Rb at 3.68–3.85 Å
Volume 119.2 Å³ per formula unit, formation energy 0.039 eV/atom